Crystal structures (computed, ±0.05 eV per atom)

LaSm3B24
Space group Cmmm (No. 65), 56 atoms in the conventional cell
Cell: a = 8.258 Å, b = 11.677 Å, c = 5.839 Å
La ×2 at 0.5000 0.0000 0.5000
Sm ×4 at 0.0000 0.7501 0.0000
Sm ×2 at 0.0000 0.0000 0.5000
B ×16 at 0.7503 0.0750 0.1497
B ×16 at 0.2498 0.8249 0.6500
B ×4 at 0.9000 0.0000 0.0000
B ×8 at 0.8999 0.2498 0.5000
B ×4 at 0.3997 0.0000 0.0000
Volume 281.5 Å³ per formula unit, formation energy -15.00 eV per formula unit

LaSmB12
Space group P4/mmm (No. 123), 14 atoms in the conventional cell
Cell: a = 4.133 Å, c = 8.266 Å
La ×1 at 0.0000 0.0000 0.5000
Sm ×1 at 0.0000 0.0000 0.0000
B ×8 at 0.2001 0.5000 0.2493
B ×2 at 0.5000 0.5000 0.3997
B ×2 at 0.5000 0.5000 0.9002
Volume 141.2 Å³ per formula unit, formation energy -7.66 eV per formula unit
Same arrangement of atoms: BaLaB12, LaCeB12, LaEuB12, CeThB12

LaTmB12
Space group Fm-3m (No. 225), 56 atoms in the conventional cell
Cell: a = 8.240 Å
La ×4 at 0.0000 0.5000 0.0000
Tm ×4 at 0.0000 0.0000 0.0000
B ×48 at 0.0999 0.7500 0.7500
Volume 139.9 Å³ per formula unit, formation energy -6.70 eV per formula unit
Same arrangement of atoms: SmThB12, LaSmB12, SmEuB12, NdEuB12

LiB11
Space group Cm (No. 8), 24 atoms in the conventional cell
Cell: a = 8.547 Å, b = 5.031 Å, c = 4.946 Å, β = 125.21 °
Li ×2 at 0.2219 0.5000 0.2157
B ×4 at 0.9711 0.6768 0.6452
B ×4 at 0.9700 0.3203 0.2664
B ×2 at 0.1692 0.5000 0.6602
B ×2 at 0.8018 0.5000 0.2964
B ×4 at 0.8918 0.8230 0.8584
B ×4 at 0.1580 0.8376 0.6562
B ×2 at 0.5787 0.5000 0.2253
Volume 86.9 Å³ per formula unit, formation energy 2.15 eV per formula unit